## Crystal structures (computed, ±3 kJ/mol per atom)

Cu2As4S3Cl2
Space group P2_1/m (No. 11), 22 atoms in the conventional cell
Cell: a = 6.148 Å, b = 6.918 Å, c = 11.735 Å, β = 102.94 °
Cu ×4 at 0.4381 0.0374 0.8122; neighbours 2 S at 2.27–2.31 Å, 2 Cl at 2.30–2.46 Å
As ×2 at 0.0045 0.2500 0.1032; neighbours 3 S at 2.25–2.29 Å
As ×4 at 0.2651 0.4301 0.3920; neighbours 1 S at 2.26 Å, 2 As at 2.46–2.49 Å
As ×2 at 0.9264 0.2500 0.4065; neighbours 1 S at 2.27 Å, 2 As at 2.46 Å
S ×4 at 0.1936 0.9989 0.1997; neighbours 2 As at 2.25 Å, 1 Cu at 2.31 Å
S ×2 at 0.2558 0.7500 0.7844; neighbours 2 As at 2.27–2.29 Å, 2 Cu at 2.27 Å
Cl ×2 at 0.2926 0.2500 0.6447; neighbours 2 Cu at 2.46 Å
Cl ×2 at 0.6157 0.7500 0.0461; neighbours 2 Cu at 2.30 Å
Volume 243.2 Å³ per formula unit, formation energy -393 kJ/mol

AsClF8
Space group C2/c (No. 15), 40 atoms in the conventional cell
Cell: a = 7.970 Å, b = 7.694 Å, c = 10.086 Å, β = 113.26 °
As ×4 at 0.0000 0.0000 0.0000; neighbours 6 F at 1.71–1.75 Å
Cl ×4 at 0.5000 0.8544 0.7500; neighbours 2 F at 1.56 Å
F ×8 at 0.9302 0.5117 0.3322; neighbours 1 Cl at 1.56 Å
F ×8 at 0.8050 0.9744 0.0313; neighbours 1 As at 1.71 Å
F ×8 at 0.8898 0.1570 0.8684; neighbours 1 As at 1.75 Å
F ×8 at 0.4254 0.3415 0.8714; neighbours 1 As at 1.71 Å
Volume 142.1 Å³ per formula unit, formation energy -1549 kJ/mol

* * *

### AsN2SeS2ClF6
Space group P2_1/c (No. 14), 104 atoms in the conventional cell
Cell: a = 9.059 Å, b = 19.264 Å, c = 11.904 Å, β = 122.34 °
As ×4 at 0.9976 0.9668 0.7486; neighbours 6 F at 1.72–1.74 Å
As ×4 at 0.4731 0.2075 0.9011; neighbours 6 F at 1.72–1.74 Å
Se ×4 at 0.1101 0.2799 0.9706; neighbours 1 N at 1.75 Å, 1 Cl at 2.20 Å, 1 S at 2.29 Å
Se ×4 at 0.3572 0.4867 0.1786; neighbours 1 N at 1.76 Å, 1 Cl at 2.20 Å, 1 S at 2.27 Å
S ×4 at 0.0605 0.6471 0.6005; neighbours 2 N at 1.55–1.59 Å
S ×4 at 0.5898 0.4918 0.3918; neighbours 1 N at 1.61 Å, 1 Se at 2.27 Å
S ×4 at 0.4211 0.1062 0.2518; neighbours 2 N at 1.55–1.59 Å
S ×4 at 0.1169 0.7326 0.2448; neighbours 1 N at 1.61 Å, 1 Se at 2.29 Å
N ×4 at 0.9058 0.8065 0.9899; neighbours 1 S at 1.59 Å, 1 Se at 1.75 Å
N ×4 at 0.1660 0.8112 0.2314; neighbours 2 S at 1.55–1.61 Å
N ×4 at 0.4033 0.9313 0.6403; neighbours 1 S at 1.59 Å, 1 Se at 1.76 Å
N ×4 at 0.6713 0.9366 0.8787; neighbours 2 S at 1.55–1.61 Å
Cl ×4 at 0.5433 0.5866 0.9072; neighbours 1 Se at 2.20 Å
Cl ×4 at 0.0208 0.6584 0.9520; neighbours 1 Se at 2.20 Å
F ×4 at 0.0537 0.0155 0.4102; neighbours 1 As at 1.72 Å
F ×4 at 0.7390 0.7645 0.1637; neighbours 1 As at 1.73 Å
F ×4 at 0.8030 0.4978 0.2121; neighbours 1 As at 1.72 Å
F ×4 at 0.8999 0.6143 0.1955; neighbours 1 As at 1.74 Å
F ×4 at 0.1007 0.4543 0.3025; neighbours 1 As at 1.72 Å
F ×4 at 0.6829 0.3214 0.4639; neighbours 1 As at 1.72 Å
F ×4 at 0.4537 0.2295 0.7536; neighbours 1 As at 1.72 Å
F ×4 at 0.4871 0.1847 0.0459; neighbours 1 As at 1.72 Å
F ×4 at 0.9519 0.4475 0.5937; neighbours 1 As at 1.72 Å
F ×4 at 0.1929 0.5699 0.2843; neighbours 1 As at 1.73 Å
F ×4 at 0.5501 0.2891 0.9631; neighbours 1 As at 1.72 Å
F ×4 at 0.6060 0.8749 0.1621; neighbours 1 As at 1.74 Å
Volume 219.4 Å³ per formula unit, formation energy -1392 kJ/mol

### AsClOF8
Space group Pna2_1 (No. 33), 44 atoms in the conventional cell
Cell: a = 14.590 Å, b = 5.100 Å, c = 8.087 Å
As ×4 at 0.9010 0.8898 0.9424; neighbours 6 F at 1.71–1.75 Å
Cl ×4 at 0.8869 0.6267 0.4854; neighbours 1 O at 1.38 Å, 2 F at 1.57 Å
O ×4 at 0.8353 0.8523 0.4702; neighbours 1 Cl at 1.38 Å
F ×4 at 0.8377 0.6167 0.9844; neighbours 1 As at 1.71 Å
F ×4 at 0.8112 0.0250 0.8350; neighbours 1 As at 1.72 Å
F ×4 at 0.8665 0.0334 0.1229; neighbours 1 As at 1.71 Å
F ×4 at 0.9397 0.7440 0.7599; neighbours 1 As at 1.75 Å
F ×4 at 0.9952 0.7550 0.0414; neighbours 1 As at 1.73 Å
F ×4 at 0.9674 0.1616 0.8948; neighbours 1 As at 1.73 Å
F ×4 at 0.8265 0.4182 0.5778; neighbours 1 Cl at 1.57 Å
F ×4 at 0.8811 0.4791 0.3159; neighbours 1 Cl at 1.57 Å
Volume 150.4 Å³ per formula unit, formation energy -1574 kJ/mol

### AsPCl3OF5
Space group P2_1/c (No. 14), 44 atoms in the conventional cell
Cell: a = 5.798 Å, b = 18.893 Å, c = 8.099 Å, β = 115.75 °
As ×4 at 0.3917 0.1194 0.3310; neighbours 5 F at 1.70–1.72 Å, 1 O at 1.90 Å
P ×4 at 0.3282 0.3939 0.1945; neighbours 1 O at 1.50 Å, 3 Cl at 1.94 Å
Cl ×4 at 0.1311 0.3078 0.1691; neighbours 1 P at 1.95 Å
Cl ×4 at 0.3215 0.8741 0.1267; neighbours 1 P at 1.95 Å
Cl ×4 at 0.8096 0.5333 0.7039; neighbours 1 P at 1.94 Å
O ×4 at 0.6870 0.9206 0.4843; neighbours 1 P at 1.50 Å, 1 As at 1.90 Å
F ×4 at 0.5009 0.6938 0.0356; neighbours 1 As at 1.72 Å
F ×4 at 0.6889 0.0826 0.4412; neighbours 1 As at 1.71 Å
F ×4 at 0.5457 0.6536 0.3393; neighbours 1 As at 1.70 Å
F ×4 at 0.2774 0.4581 0.7148; neighbours 1 As at 1.71 Å
F ×4 at 0.9127 0.6533 0.2633; neighbours 1 As at 1.71 Å
Volume 199.8 Å³ per formula unit, formation energy -1947 kJ/mol

### AsSCl3F6
Space group P2_12_12_1 (No. 19), 44 atoms in the conventional cell
Cell: a = 7.707 Å, b = 8.549 Å, c = 11.955 Å
As ×4 at 0.7982 0.5319 0.6834; neighbours 6 F at 1.71–1.73 Å
S ×4 at 0.6544 0.0218 0.0233; neighbours 3 Cl at 1.97 Å
Cl ×4 at 0.6617 0.8220 0.9413; neighbours 1 S at 1.97 Å
Cl ×4 at 0.6361 0.9929 0.6181; neighbours 1 S at 1.98 Å
Cl ×4 at 0.2821 0.6727 0.5938; neighbours 1 S at 1.97 Å
F ×4 at 0.6830 0.5296 0.5591; neighbours 1 As at 1.73 Å
F ×4 at 0.2920 0.8543 0.7809; neighbours 1 As at 1.72 Å
F ×4 at 0.0320 0.9383 0.8805; neighbours 1 As at 1.71 Å
F ×4 at 0.6257 0.6259 0.7469; neighbours 1 As at 1.73 Å
F ×4 at 0.3853 0.7889 0.3532; neighbours 1 As at 1.73 Å
F ×4 at 0.0900 0.0377 0.6923; neighbours 1 As at 1.72 Å
Volume 196.9 Å³ per formula unit, formation energy -1673 kJ/mol